Crystal structures (computed, ±0.05 eV/atom)

### ScPtGe
Space group Pnma (No. 62), 12 atoms in the conventional cell
Cell: a = 6.565 Å, b = 4.201 Å, c = 7.389 Å
Sc ×4; neighbours 6 Pt at 2.87–3.11 Å, 6 Ge at 2.89–3.14 Å, 6 Sc at 3.35–4.20 Å
Ge ×4; neighbours 4 Pt at 2.47–2.64 Å, 6 Sc at 2.89–3.14 Å
Pt ×4; neighbours 4 Ge at 2.47–2.64 Å, 6 Sc at 2.87–3.11 Å
Volume 50.9 Å³ per formula unit, formation energy -1.107 eV/atom

### Li7CoO4F2
Space group P1 (No. 1), 28 atoms in the conventional cell
Cell: a = 5.568 Å, b = 5.748 Å, c = 9.180 Å, α = 99.54 °, β = 92.32 °, γ = 117.87 °
Li ×1; neighbours 1 O at 1.90 Å, 3 F at 1.90–2.05 Å
Li ×1; neighbours 3 O at 1.96–1.98 Å, 1 F at 1.97 Å
Li ×1; neighbours 2 O at 1.84–2.47 Å, 3 F at 1.87–2.03 Å
Li ×1; neighbours 2 O at 1.82–1.92 Å, 2 F at 1.94–2.00 Å
Li ×1; neighbours 4 O at 1.97–2.14 Å, 1 F at 2.04 Å
Li ×1; neighbours 2 F at 1.93–1.98 Å, 2 O at 1.95–1.99 Å
Li ×1; neighbours 3 O at 1.88–2.00 Å, 1 F at 1.91 Å
Li ×1; neighbours 2 F at 1.83–1.99 Å, 2 O at 1.88 Å
Li ×1; neighbours 4 O at 1.96–2.30 Å, 1 F at 1.98 Å
Li ×1; neighbours 3 O at 1.91–1.93 Å, 1 F at 2.02 Å
Li ×1; neighbours 1 F at 1.93 Å, 4 O at 1.95–2.23 Å
Li ×1; neighbours 2 F at 1.92–2.05 Å, 3 O at 1.95–2.39 Å
Li ×1; neighbours 3 O at 1.88–2.08 Å, 1 F at 1.95 Å
Li ×1; neighbours 3 O at 1.89–2.01 Å, 1 F at 1.96 Å
Co ×1; neighbours 3 O at 1.76–1.80 Å
Co ×1; neighbours 5 O at 1.86–2.03 Å
O ×1; neighbours 6 Li at 1.82–2.08 Å, 1 Co at 1.98 Å
O ×1; neighbours 5 Li at 1.88–1.98 Å, 1 Co at 2.03 Å
O ×1; neighbours 1 Co at 1.80 Å, 4 Li at 1.88–2.03 Å
O ×1; neighbours 1 Co at 1.89 Å, 6 Li at 1.93–2.39 Å
O ×1; neighbours 1 Co at 1.77 Å, 4 Li at 1.89–2.08 Å
O ×1; neighbours 5 Li at 1.84–2.23 Å, 1 Co at 1.89 Å
O ×1; neighbours 1 Co at 1.76 Å, 3 Li at 1.89–1.96 Å
O ×1; neighbours 1 Co at 1.86 Å, 6 Li at 1.88–2.47 Å
F ×1; neighbours 6 Li at 1.87–2.01 Å
F ×1; neighbours 5 Li at 1.83–2.03 Å
F ×1; neighbours 5 Li at 1.91–1.97 Å
F ×1; neighbours 6 Li at 1.94–2.05 Å
Volume 126.9 Å³ per formula unit, formation energy -2.180 eV/atom

### CuLaNb2BrO7
Space group Pbam (No. 55), 48 atoms in the conventional cell
Cell: a = 7.765 Å, b = 7.786 Å, c = 11.674 Å
La ×4; neighbours 12 O at 2.51–3.00 Å
Nb ×8; neighbours 6 O at 1.77–2.23 Å
Cu ×4; neighbours 2 O at 1.86 Å, 4 Br at 2.50–3.04 Å
Br ×4; neighbours 4 Cu at 2.50–3.04 Å
O ×4; neighbours 2 Nb at 2.02 Å, 2 La at 2.58 Å
O ×4; neighbours 2 Nb at 1.96 Å, 2 La at 2.77 Å
O ×8; neighbours 2 Nb at 1.99 Å, 2 La at 2.64 Å
O ×4; neighbours 2 Nb at 2.23 Å, 4 La at 2.51–3.00 Å
O ×8; neighbours 1 Nb at 1.77 Å, 1 Cu at 1.86 Å
Volume 176.5 Å³ per formula unit, formation energy -2.642 eV/atom

### MgNi2Bi2O6
Space group P1 (No. 1), 11 atoms in the conventional cell
Cell: a = 5.431 Å, b = 5.465 Å, c = 6.202 Å, α = 66.61 °, β = 67.55 °, γ = 61.65 °
Mg ×1; neighbours 6 O at 1.99–2.40 Å
Ni ×1; neighbours 5 O at 2.02–2.17 Å
Ni ×1; neighbours 4 O at 1.97–2.02 Å
Bi ×1; neighbours 6 O at 2.10–2.83 Å
Bi ×1; neighbours 6 O at 2.18–2.76 Å
O ×1; neighbours 2 Ni at 2.00–2.11 Å, 2 Bi at 2.18–2.83 Å, 1 Mg at 2.40 Å
O ×1; neighbours 2 Ni at 1.97–2.05 Å, 1 Mg at 2.29 Å, 2 Bi at 2.38–2.52 Å
O ×1; neighbours 2 Ni at 2.02–2.17 Å, 1 Mg at 2.10 Å, 2 Bi at 2.20–2.83 Å
O ×1; neighbours 1 Ni at 2.02 Å, 2 Bi at 2.11–2.62 Å, 1 Mg at 2.12 Å
O ×1; neighbours 1 Ni at 1.99 Å, 1 Mg at 1.99 Å, 2 Bi at 2.17–2.26 Å
O ×1; neighbours 1 Ni at 2.02 Å, 1 Mg at 2.07 Å, 2 Bi at 2.10–2.76 Å
Volume 144.4 Å³ per formula unit, formation energy -1.357 eV/atom

### Mo15S19
Space group P6_3/m (No. 176), 68 atoms in the conventional cell
Cell: a = 9.117 Å, c = 19.073 Å
Mo ×6; neighbours 4 S at 2.38–2.46 Å, 6 Mo at 2.67–2.78 Å
Mo ×12; neighbours 5 S at 2.41–2.62 Å, 4 Mo at 2.69–2.78 Å
Mo ×12; neighbours 5 S at 2.41–2.44 Å, 4 Mo at 2.68–2.85 Å
S ×4; neighbours 3 Mo at 2.41 Å
S ×4; neighbours 3 Mo at 2.41 Å
S ×6; neighbours 4 Mo at 2.44–2.62 Å
S ×12; neighbours 4 Mo at 2.38–2.46 Å
S ×12; neighbours 4 Mo at 2.43 Å
Volume 686.5 Å³ per formula unit, formation energy -0.673 eV/atom

### Gd2W4O15
Space group P-1 (No. 2), 42 atoms in the conventional cell
Cell: a = 7.204 Å, b = 7.434 Å, c = 11.691 Å, α = 89.70 °, β = 83.27 °, γ = 83.38 °
Gd ×2; neighbours 8 O at 2.26–3.22 Å
Gd ×2; neighbours 8 O at 2.30–2.59 Å
W ×2; neighbours 6 O at 1.71–2.35 Å
W ×2; neighbours 4 O at 1.76–1.81 Å
W ×2; neighbours 4 O at 1.76–1.81 Å
W ×2; neighbours 6 O at 1.75–2.77 Å
O ×2; neighbours 2 W at 1.71–2.77 Å
O ×2; neighbours 2 W at 1.91–2.09 Å, 1 Gd at 2.32 Å
O ×2; neighbours 1 W at 1.76 Å, 1 Gd at 2.37 Å
O ×2; neighbours 1 W at 1.76 Å, 1 Gd at 2.34 Å
O ×2; neighbours 1 W at 1.77 Å, 2 Gd at 2.34–3.22 Å
O ×2; neighbours 1 W at 1.76 Å, 1 Gd at 2.32 Å
O ×2; neighbours 1 W at 1.77 Å, 1 Gd at 2.26 Å
O ×2; neighbours 1 W at 1.81 Å, 2 Gd at 2.40–2.44 Å
O ×2; neighbours 2 W at 1.75–2.35 Å
O ×2; neighbours 2 W at 1.83–1.96 Å
O ×2; neighbours 2 W at 1.80–2.48 Å, 1 Gd at 2.36 Å
O ×2; neighbours 1 W at 1.77 Å, 1 Gd at 2.30 Å
O ×2; neighbours 1 W at 1.78 Å, 2 Gd at 2.44–2.59 Å
O ×2; neighbours 1 W at 1.76 Å, 1 Gd at 2.35 Å
O ×2; neighbours 1 W at 1.81 Å, 2 Gd at 2.36–2.41 Å
Volume 308.8 Å³ per formula unit, formation energy -2.643 eV/atom

### Nb3GeTe6
Space group Pnma (No. 62), 40 atoms in the conventional cell
Cell: a = 6.424 Å, b = 13.925 Å, c = 11.529 Å
Nb ×4; neighbours 1 Ge at 2.73 Å, 6 Te at 2.74–2.96 Å, 4 Nb at 2.92–3.71 Å
Nb ×4; neighbours 6 Te at 2.81–2.94 Å, 2 Ge at 2.81–2.84 Å, 3 Nb at 2.92–3.54 Å
Nb ×4; neighbours 6 Te at 2.79–2.87 Å, 1 Ge at 2.85 Å, 5 Nb at 3.42–3.75 Å
Ge ×4; neighbours 4 Nb at 2.73–2.85 Å, 4 Te at 2.76–2.81 Å
Te ×8; neighbours 3 Nb at 2.74–2.83 Å
Te ×8; neighbours 1 Ge at 2.81 Å, 3 Nb at 2.81–2.96 Å
Te ×8; neighbours 1 Ge at 2.76 Å, 3 Nb at 2.84–2.94 Å
Volume 257.8 Å³ per formula unit, formation energy -0.559 eV/atom

### NaCaMg6
Space group Amm2 (No. 38), 16 atoms in the conventional cell
Cell: a = 5.324 Å, b = 6.682 Å, c = 11.743 Å
Na ×2; neighbours 10 Mg at 3.25–3.51 Å, 2 Ca at 3.33 Å
Ca ×2; neighbours 10 Mg at 3.33–3.41 Å, 2 Na at 3.33 Å
Mg ×4; neighbours 8 Mg at 3.24–3.47 Å, 2 Na at 3.30 Å, 2 Ca at 3.35–3.41 Å
Mg ×2; neighbours 10 Mg at 3.28–3.47 Å, 2 Ca at 3.34 Å
Mg ×4; neighbours 8 Mg at 3.24–3.39 Å, 2 Na at 3.25–3.51 Å, 2 Ca at 3.33 Å
Mg ×2; neighbours 10 Mg at 3.31–3.39 Å, 2 Na at 3.34 Å
Volume 208.9 Å³ per formula unit, formation energy 0.060 eV/atom

Crystal structures (±0.7 kcal/mol per atom)

CuPO4
Space group Fdd2 (No. 43), 48 atoms in the conventional cell
Cell: a = 5.371 Å, b = 10.555 Å, c = 9.143 Å
Cu ×8 at 0.5000 0.5000 0.4750; neighbours 4 O at 1.82–1.84 Å
P ×8 at 0.5000 0.5000 0.1102; neighbours 4 O at 1.53 Å
O ×16 at 0.6300 0.6591 0.4729; neighbours 1 P at 1.55 Å, 1 Cu at 1.82 Å
O ×16 at 0.1918 0.5688 0.5144; neighbours 1 P at 1.53 Å, 1 Cu at 1.84 Å
Volume 64.8 Å³ per formula unit, formation energy -212 kcal/mol

Ba10Cu15Y5O32
Space group P-1 (No. 2), 62 atoms in the conventional cell
Cell: a = 5.446 Å, b = 12.940 Å, c = 13.843 Å, α = 114.37 °, β = 100.46 °, γ = 90.38 °
Ba ×2 at 0.7439 0.1933 0.9738; neighbours 9 O at 2.69–2.94 Å
Ba ×2 at 0.9516 0.1918 0.3754; neighbours 9 O at 2.67–2.98 Å
Ba ×2 at 0.1254 0.1923 0.7781; neighbours 9 O at 2.67–2.96 Å
Ba ×2 at 0.3329 0.1922 0.1803; neighbours 9 O at 2.68–2.95 Å
Ba ×2 at 0.5396 0.1993 0.5798; neighbours 8 O at 2.67–2.87 Å
Y ×2 at 0.8000 0.4999 0.1002; neighbours 8 O at 2.37–2.41 Å
Y ×2 at 0.4003 0.4978 0.2989; neighbours 8 O at 2.36–2.41 Å
Y ×1 at 0.0000 0.5000 0.5000; neighbours 8 O at 2.36–2.41 Å
Cu ×2 at 0.6691 0.3621 0.8445; neighbours 5 O at 1.92–2.46 Å
Cu ×2 at 0.2734 0.3601 0.0444; neighbours 5 O at 1.92–2.43 Å
Cu ×2 at 0.8708 0.3596 0.2433; neighbours 5 O at 1.92–2.43 Å
Cu ×2 at 0.4755 0.3617 0.4451; neighbours 5 O at 1.92–2.46 Å
Cu ×2 at 0.0720 0.3618 0.6447; neighbours 5 O at 1.93–2.44 Å
Cu ×2 at 0.6054 0.0001 0.7042; neighbours 3 O at 1.81–1.87 Å
Cu ×2 at 0.1871 0.0003 0.8954; neighbours 3 O at 1.81–1.87 Å
Cu ×1 at 0.0000 0.0000 0.5000; neighbours 2 O at 1.80 Å
O ×2 at 0.9741 0.3771 0.9508; neighbours 2 Cu at 1.96 Å, 2 Y at 2.39 Å, 2 Ba at 2.84 Å
O ×2 at 0.5767 0.3793 0.1514; neighbours 2 Cu at 1.95 Å, 2 Y at 2.36 Å, 2 Ba at 2.94–2.95 Å
O ×2 at 0.1758 0.3746 0.3501; neighbours 2 Cu at 1.96 Å, 2 Y at 2.40 Å, 2 Ba at 2.83 Å
O ×2 at 0.7773 0.3819 0.5532; neighbours 2 Cu at 1.95 Å, 2 Y at 2.36–2.38 Å, 2 Ba at 2.87–2.98 Å
O ×2 at 0.3745 0.3799 0.7515; neighbours 2 Cu at 1.94 Å, 2 Y at 2.37 Å, 2 Ba at 2.85–2.96 Å
O ×2 at 0.4742 0.3795 0.9516; neighbours 2 Cu at 1.92 Å, 2 Y at 2.40 Å, 2 Ba at 2.93–2.95 Å
O ×2 at 0.0764 0.3785 0.1515; neighbours 2 Cu at 1.92 Å, 2 Y at 2.39–2.41 Å, 2 Ba at 2.92 Å
O ×2 at 0.6771 0.3791 0.3516; neighbours 2 Cu at 1.92 Å, 2 Y at 2.39 Å, 2 Ba at 2.93–2.96 Å
O ×2 at 0.2768 0.3794 0.5515; neighbours 2 Cu at 1.92 Å, 2 Y at 2.40 Å, 2 Ba at 2.87–2.91 Å
O ×2 at 0.8747 0.3797 0.7522; neighbours 2 Cu at 1.92 Å, 2 Y at 2.40 Å, 2 Ba at 2.87–2.91 Å
O ×2 at 0.5965 0.1531 0.7535; neighbours 2 Cu at 1.81–2.46 Å, 4 Ba at 2.67–2.86 Å
O ×2 at 0.2566 0.1533 0.9694; neighbours 2 Cu at 1.81–2.43 Å, 4 Ba at 2.69–2.86 Å
O ×2 at 0.8040 0.1526 0.1525; neighbours 2 Cu at 1.81–2.43 Å, 4 Ba at 2.68–2.87 Å
O ×2 at 0.4651 0.1530 0.3691; neighbours 2 Cu at 1.81–2.46 Å, 4 Ba at 2.67–2.86 Å
O ×2 at 0.0303 0.1536 0.5614; neighbours 2 Cu at 1.80–2.44 Å, 4 Ba at 2.77 Å
O ×2 at 0.8969 1.0000 0.7993; neighbours 2 Cu at 1.87 Å, 4 Ba at 2.91 Å
Volume 870.2 Å³ per formula unit, formation energy -3102 kcal/mol